# Polymorphs of N2I (calculated, ±1.9 kJ/mol)

1) I4/mcm, 75.1 Å³ per formula unit, relative energy 27.9 kJ/mol; a = 4.742 Å, c = 13.363 Å
   I (0.500, 0.500, 0.250): no near neighbours
   N (0.582, 0.082, 0.000): 1 N at 1.10 Å
2) P-1, 90.4 Å³ per formula unit, relative energy 0.0 kJ/mol; a = 4.316 Å, b = 5.913 Å, c = 7.333 Å, α = 95.5 °, β = 103.2 °, γ = 92.9 °
   I (0.398, 0.284, 0.009): 1 I at 2.68 Å
   N (0.388, 0.982, 0.446): 1 N at 1.10 Å
   N (0.115, 0.462, 0.510): 1 N at 1.10 Å